Relaxed crystal structures (calculated, machine-learned potential, ±0.05 eV/atom)

Ce2In3Sn3
Space group Pmmm (No. 47), 8 atoms in the conventional cell
Cell: a = 4.666 Å, b = 4.745 Å, c = 9.155 Å
Ce ×2 at 0.0000 0.0000 0.2464
In ×2 at 0.5000 0.5000 0.2532
In ×1 at 0.0000 0.5000 0.5000
Sn ×1 at 0.0000 0.5000 0.0000
Sn ×1 at 0.5000 0.0000 0.5000
Sn ×1 at 0.5000 0.0000 0.0000
Volume 202.7 Å³ per formula unit, formation energy -0.643 eV/atom

Na2Ti2Sb2O
Space group I4/mmm (No. 139), 14 atoms in the conventional cell
Cell: a = 4.128 Å, c = 16.509 Å
Na ×4 at 0.5000 0.5000 0.1826
Ti ×4 at 0.5000 0.0000 0.5000
Sb ×4 at 0.0000 0.0000 0.1214
O ×2 at 0.5000 0.5000 0.0000
Volume 140.7 Å³ per formula unit, formation energy -1.213 eV/atom